Relaxed crystal structures (calculated, ±1.2 kcal/mol per atom)

### Dy5Pt2In4
Space group Pbam (No. 55), 22 atoms in the conventional cell
Cell: a = 7.974 Å, b = 17.978 Å, c = 3.605 Å
Dy ×4 at 0.6198 0.9175 0.0000
Dy ×4 at 0.7403 0.7205 0.0000
Dy ×2 at 0.5000 0.5000 0.0000
In ×4 at 0.9254 0.8505 0.5000
In ×4 at 0.7908 0.5687 0.5000
Pt ×4 at 0.5229 0.8044 0.5000
Volume 258.4 Å³ per formula unit, formation energy -231 kcal/mol

### Ba10MgAs6Cl2O24
Space group P-1 (No. 2), 43 atoms in the conventional cell
Cell: a = 7.624 Å, b = 10.548 Å, c = 10.596 Å, α = 61.69 °, β = 88.89 °, γ = 87.63 °
Ba ×2 at 0.4980 0.6343 0.6763
Ba ×2 at 0.2613 0.2399 0.7467
Ba ×2 at 0.0075 0.3338 0.3250
Ba ×2 at 0.2533 0.0119 0.2488
Ba ×2 at 0.2415 0.7505 0.9993
Mg ×1 at 0.5000 0.0000 0.5000
As ×2 at 0.2339 0.6330 0.4045
As ×2 at 0.7987 0.0149 0.3866
As ×2 at 0.7422 0.5970 0.0358
Cl ×1 at 0.0000 0.0000 0.0000
Cl ×1 at 0.5000 0.0000 0.0000
O ×2 at 0.9421 0.1274 0.2489
O ×2 at 0.2943 0.1453 0.4440
O ×2 at 0.3935 0.9681 0.7091
O ×2 at 0.7259 0.1289 0.4578
O ×2 at 0.5838 0.2691 0.6384
O ×2 at 0.7706 0.4634 0.6846
O ×2 at 0.7620 0.4764 0.4160
O ×2 at 0.0811 0.3494 0.9117
O ×2 at 0.9420 0.2519 0.6344
O ×2 at 0.7490 0.4147 0.1207
O ×2 at 0.7290 0.6651 0.8577
O ×2 at 0.4356 0.3528 0.8983
Volume 749.6 Å³ per formula unit, formation energy -2565 kcal/mol

### Pd2In3
Space group P-3m1 (No. 164), 5 atoms in the conventional cell
Cell: a = 4.498 Å, c = 5.461 Å
In ×1 at 0.0000 0.0000 0.0000
In ×2 at 0.3333 0.6667 0.6444
Pd ×2 at 0.3333 0.6667 0.1487
Volume 95.7 Å³ per formula unit, formation energy -70 kcal/mol
Same arrangement of atoms: Ni2Ga3, Ni2Al3, Ru2Al3, Ni2In3

### CeB2C2
Space group P4/mbm (No. 127), 10 atoms in the conventional cell
Cell: a = 5.370 Å, c = 3.831 Å
Ce ×2 at 0.5000 0.5000 0.0000
B ×4 at 0.6380 0.1380 0.5000
C ×4 at 0.6610 0.8390 0.5000
Volume 55.2 Å³ per formula unit, formation energy -62 kcal/mol
Same arrangement of atoms: PrB2C2, GdB2C2, NdB2C2, LaB2C2